## Na6BaO4 polymorphs (computed, ±7 meV/atom)

A) I-43m, 182.1 Å³ per formula unit, energy above the lowest 13 meV/atom; a = 11.336 Å
   Ba (0.375, 0.625, 0.625): 4 O at 2.46–2.50 Å
   Na (0.623, 0.377, 0.903): 4 O at 2.25–2.56 Å
   Na (0.127, 0.873, 0.653): 4 O at 2.39–2.67 Å
   O (0.240, 0.760, 0.515): 6 Na at 2.25–2.56 Å, 1 Ba at 2.50 Å
   O (0.500, 0.500, 0.500): 4 Ba at 2.46 Å
   O (0.000, 0.000, 0.500): 8 Na at 2.26–2.67 Å

B) P4_2/nmc, 180.2 Å³ per formula unit, energy above the lowest 0 meV/atom; a = 8.015 Å, c = 5.609 Å; origin choice 2
   Ba (0.750, 0.250, 0.750): 4 O at 2.52 Å
   Na (0.536, 0.036, 0.250): 4 O at 2.32–2.64 Å
   Na (0.250, 0.250, 0.231): 4 O at 2.32 Å
   O (0.250, 0.018, 0.483): 6 Na at 2.32–2.64 Å, 1 Ba at 2.52 Å

## NaBa polymorphs (±0.3 kcal/mol)

A) Fd-3m, 100.0 Å³ per formula unit, energy above the lowest 0.0 kcal/mol; a = 16.871 Å; origin choice 2
   Ba (0.375, 0.375, 0.566): 6 Na at 4.08–4.31 Å, 8 Ba at 4.45–4.56 Å
   Na (0.455, 0.295, 0.955): 6 Na at 3.62–3.79 Å, 6 Ba at 4.08–4.31 Å
   Na (0.500, 0.000, 0.500): 6 Na at 3.62 Å, 6 Ba at 4.30 Å
B) Fd-3m, 119.4 Å³ per formula unit, energy above the lowest 8.9 kcal/mol; a = 17.893 Å; origin choice 2
   Ba (0.470, 0.280, 0.470): 6 Ba at 4.01–4.81 Å, 6 Na at 4.09 Å
   Ba (0.500, 0.500, 0.500): 6 Ba at 4.01 Å, 6 Na at 4.21 Å
   Na (0.875, 0.375, 0.595): 6 Ba at 4.09–4.21 Å

## Na2BaO2 polymorphs (±7 meV/atom)

1) P2_1/c, 79.3 Å³ per formula unit, relative energy 4 meV/atom
   Ba: 6 O at 2.60–3.08 Å
   Na: 4 O at 2.23–2.36 Å
   Na: 4 O at 2.33–2.55 Å
   O: 4 Na at 2.23–2.37 Å, 3 Ba at 2.63–3.08 Å
   O: 4 Na at 2.33–2.55 Å, 3 Ba at 2.60–2.91 Å
2) P2_1, 82.7 Å³ per formula unit, relative energy 0 meV/atom
   Ba: 6 O at 2.62–3.60 Å
   Na: 5 O at 2.40–2.71 Å
   Na: 4 O at 2.25–2.37 Å
   O: 3 Na at 2.31–2.40 Å, 4 Ba at 2.62–3.60 Å
   O: 6 Na at 2.25–2.71 Å, 2 Ba at 2.66 Å